# Crystal structures (computed, from a machine-learned potential, ±5 kJ/mol per atom)

### Rb3MgNbO8
Space group P1 (No. 1), 13 atoms in the conventional cell
Cell: a = 5.835 Å, b = 6.816 Å, c = 6.980 Å, α = 64.87 °, β = 67.40 °, γ = 89.54 °
Rb ×1 at 0.4649 0.3378 0.1598; neighbours 8 O at 2.69–3.36 Å
Rb ×1 at 0.2861 0.6600 0.6771; neighbours 8 O at 2.72–3.17 Å
Rb ×1 at 0.8592 0.4053 0.4550; neighbours 8 O at 2.70–3.22 Å
Mg ×1 at 0.5410 0.9116 0.9973; neighbours 5 O at 1.95–2.09 Å
Nb ×1 at 0.0813 0.0293 0.9507; neighbours 7 O at 1.88–2.18 Å
O ×1 at 0.9092 0.9196 0.7869; neighbours 1 O at 1.49 Å, 1 Mg at 2.07 Å, 1 Nb at 2.12 Å, 2 Rb at 2.89–3.22 Å
O ×1 at 0.4083 0.1774 0.8589; neighbours 1 Nb at 1.90 Å, 1 Mg at 1.97 Å, 3 Rb at 2.82–3.17 Å
O ×1 at 0.9527 0.2423 0.0897; neighbours 1 O at 1.50 Å, 1 Nb at 2.06 Å, 4 Rb at 2.82–3.32 Å
O ×1 at 0.5898 0.6642 0.2439; neighbours 1 O at 1.52 Å, 1 Mg at 1.95 Å, 3 Rb at 2.70–2.84 Å
O ×1 at 0.7036 0.8741 0.2273; neighbours 1 O at 1.52 Å, 1 Mg at 2.09 Å, 1 Nb at 2.18 Å, 3 Rb at 2.87–3.36 Å
O ×1 at 0.9131 0.3073 0.8722; neighbours 1 O at 1.50 Å, 1 Nb at 2.09 Å, 3 Rb at 2.69–2.84 Å
O ×1 at 0.2039 0.7663 0.0579; neighbours 1 Nb at 1.88 Å, 1 Mg at 2.02 Å, 3 Rb at 2.79–3.22 Å
O ×1 at 0.1469 0.0845 0.6234; neighbours 1 O at 1.49 Å, 1 Nb at 2.03 Å, 3 Rb at 2.75–2.91 Å
Volume 228.0 Å³ per formula unit, formation energy −2235 kJ/mol

### Ca2InGa
Space group Amm2 (No. 38), 8 atoms in the conventional cell
Cell: a = 3.580 Å, b = 8.115 Å, c = 7.201 Å
Ca ×4 at 0.0000 0.2196 0.6268; neighbours 4 In at 3.24–3.31 Å, 4 Ga at 3.26–3.28 Å, 5 Ca at 3.56–3.63 Å
In ×2 at 0.5000 0.0000 0.3288; neighbours 1 Ga at 2.96 Å, 8 Ca at 3.24–3.31 Å
Ga ×2 at 0.5000 0.0000 0.9182; neighbours 1 In at 2.96 Å, 8 Ca at 3.26–3.28 Å
Volume 104.6 Å³ per formula unit, formation energy −171 kJ/mol

---

# Crystal structure (±0.03 eV/atom)

### KBiZr2O6
Space group R3 (No. 146), 30 atoms in the conventional cell
Cell: a = 5.820 Å, c = 14.533 Å
K ×3 at 0.3333 0.6667 0.1602; neighbours 12 O at 2.71–3.15 Å
Zr ×3 at 0.6667 0.3333 0.0735; neighbours 6 O at 2.01–2.23 Å
Zr ×3 at 0.0000 0.0000 0.2533; neighbours 6 O at 2.09 Å
Bi ×3 at 0.6667 0.3333 0.2892; neighbours 6 O at 2.21–2.62 Å
O ×9 at 0.8594 0.2177 0.1820; neighbours 2 Zr at 2.09–2.23 Å, 1 Bi at 2.21 Å, 2 K at 2.71–3.15 Å
O ×9 at 0.4326 0.4350 0.0041; neighbours 2 Zr at 2.01–2.10 Å, 1 Bi at 2.62 Å, 2 K at 2.84–3.11 Å
Volume 142.1 Å³ per formula unit, formation energy −2.842 eV/atom